Crystal structures of SrNd10Se12Cl8O36 (computed, ±10 kcal/mol)

A) P1, 1205.4 Å³ per formula unit, energy above the lowest 795.2 kcal/mol
   Sr: 4 O at 2.41–3.38 Å, 3 Cl at 2.87–3.11 Å, 1 Se at 3.28–3.51 Å
   Nd: 4 to 10 O at 2.20–3.32 Å, 0 to 1 Se at 3.28–3.97 Å, 0 to 3 Cl at 2.70–3.16 Å
   Se: 0 to 3 O at 1.64–1.91 Å, 0 to 2 Se at 2.24–2.49 Å, 0 to 3 Nd at 3.28–3.97 Å, 0 to 1 Cl at 2.16–2.19 Å, 0 to 1 Sr at 3.28–3.51 Å
   Cl: 0 to 2 Nd at 2.70–3.16 Å, 0 to 1 Sr at 2.87–3.11 Å, 0 to 1 Se at 2.16–2.19 Å
   O: 0 to 1 O at 1.32–1.50 Å, 0 to 4 Nd at 2.20–3.32 Å, 0 to 2 Se at 1.64–1.91 Å, 0 to 1 Sr at 2.41–3.38 Å
B) Cc, 1083.1 Å³ per formula unit, energy above the lowest 0.0 kcal/mol
   Sr: 4 O at 2.46–2.55 Å, 4 Cl at 3.04–3.23 Å
   Nd: 4 to 10 O at 2.35–2.74 Å, 0 to 4 Cl at 2.84–3.04 Å
   Se: 3 O at 1.67–1.73 Å
   Cl: 1 to 2 Nd at 2.84–3.04 Å, 0 to 1 Sr at 3.04–3.23 Å
   O: 1 Se at 1.67–1.73 Å, 1 to 3 Nd at 2.35–2.74 Å, 0 to 1 Sr at 2.46–2.55 Å


Crystal structures of SrNd2O4 (±1.1 kcal/mol)

A) Fd-3m, 127.2 Å³ per formula unit, relative energy 5.4 kcal/mol
   Sr: 4 O at 2.44 Å
   Nd: 6 O at 2.37 Å
   O: 3 Nd at 2.37 Å, 1 Sr at 2.44 Å
B) Pnma, 108.6 Å³ per formula unit, relative energy 0.0 kcal/mol
   Sr: 8 O at 2.65–3.02 Å
   Nd: 6 O at 2.26–2.47 Å
   Nd: 7 O at 2.33–3.02 Å
   O: 3 Nd at 2.26–2.33 Å, 2 Sr at 2.65–3.02 Å
   O: 3 Nd at 2.34–2.42 Å, 2 Sr at 2.65 Å
   O: 4 Nd at 2.45–3.02 Å, 2 Sr at 2.69 Å
   O: 3 Nd at 2.29–2.40 Å, 2 Sr at 2.68 Å


Crystal structures of SrNdEuSbO6 (±7 meV/atom)

1) P-1, 144.5 Å³ per formula unit, energy above the lowest 0 meV/atom; a = 8.315 Å, b = 8.338 Å, c = 8.338 Å, α = 91.0 °, β = 90.3 °, γ = 90.3 °
   Sr: 8 O at 2.51–2.97 Å
   Nd: 6 O at 2.30–2.32 Å
   Eu: 8 O at 2.50–2.98 Å
   Sb: 6 O at 1.98 Å
   O: 1 Sb at 1.98 Å, 1 Nd at 2.30–2.32 Å, 0 to 2 Sr at 2.51–2.97 Å, 0 to 2 Eu at 2.50–2.98 Å

2) F-43m, 149.1 Å³ per formula unit, energy above the lowest 85 meV/atom; a = 8.417 Å
   Sr: 12 O at 2.98 Å
   Nd: 6 O at 2.25 Å
   Eu: 12 O at 2.98 Å
   Sb: 6 O at 1.96 Å
   O: 1 Sb at 1.96 Å, 1 Nd at 2.25 Å, 2 Eu at 2.98 Å, 2 Sr at 2.98 Å


Crystal structures of SrNi2B2 (±0.8 kcal/mol)

a) Pnnm, 67.3 Å³ per formula unit, energy above the lowest 10.9 kcal/mol; a = 6.248 Å, b = 13.260 Å, c = 3.252 Å
   Sr (0.140, 0.898, 0.500): 10 Ni at 2.67–3.83 Å, 5 B at 2.75–3.23 Å, 5 Sr at 3.22–4.57 Å
   Ni (0.192, 0.631, 0.500): 4 B at 2.00–2.06 Å, 3 Ni at 2.48–2.59 Å, 7 Sr at 3.26–3.83 Å
   Ni (0.129, 0.258, 0.500): 3 B at 2.11–2.15 Å, 3 Ni at 2.48–2.59 Å, 3 Sr at 2.67–2.86 Å
   B (0.571, 0.945, 0.500): 2 B at 1.70–1.82 Å, 2 Ni at 2.06 Å, 2 Sr at 2.75–2.76 Å
   B (0.557, 0.808, 0.500): 1 B at 1.82 Å, 5 Ni at 2.00–2.15 Å, 3 Sr at 2.86–3.23 Å

b) Pnnm, 66.3 Å³ per formula unit, energy above the lowest 0.0 kcal/mol; a = 7.355 Å, b = 11.794 Å, c = 3.057 Å
   Sr (0.213, 0.919, 0.500): 8 Ni at 2.86–3.53 Å, 6 B at 2.89–2.96 Å, 6 Sr at 3.06–4.78 Å
   Ni (0.295, 0.650, 0.500): 3 B at 2.05–2.08 Å, 5 Ni at 2.44–3.06 Å, 5 Sr at 3.13–3.53 Å
   Ni (0.032, 0.270, 0.500): 3 B at 2.04–2.12 Å, 5 Ni at 2.44–3.06 Å, 3 Sr at 2.86–2.99 Å
   B (0.551, 0.935, 0.000): 3 B at 1.71–1.81 Å, 2 Ni at 2.04 Å, 4 Sr at 2.89–2.92 Å
   B (0.604, 0.860, 0.500): 2 B at 1.81 Å, 4 Ni at 2.08–2.12 Å, 2 Sr at 2.94–2.96 Å


Crystal structures of SrNiEuO4 (±1.1 kcal/mol)

a) Cmcm, 85.1 Å³ per formula unit, energy above the lowest 3.2 kcal/mol; a = 5.313 Å, b = 12.001 Å, c = 5.341 Å
   Sr (0.500, 0.895, 0.250): 9 O at 2.37–2.68 Å
   Eu (0.000, 0.884, 0.750): 9 O at 2.29–2.72 Å
   Ni (0.000, 0.751, 0.250): 6 O at 1.88–2.09 Å
   O (0.500, 0.575, 0.750): 1 Ni at 2.09 Å, 3 Eu at 2.29–2.72 Å, 2 Sr at 2.68 Å
   O (0.000, 0.592, 0.250): 1 Ni at 1.91 Å, 3 Sr at 2.37–2.68 Å, 2 Eu at 2.67 Å
   O (0.750, 0.750, 0.500): 2 Ni at 1.88 Å, 2 Eu at 2.47 Å, 2 Sr at 2.56 Å
b) I4mm, 85.2 Å³ per formula unit, energy above the lowest 0.0 kcal/mol; a = 3.764 Å, c = 12.031 Å
   Sr (0.500, 0.500, 0.858): 9 O at 2.38–2.69 Å
   Eu (0.000, 0.000, 0.638): 9 O at 2.28–2.68 Å
   Ni (0.000, 0.000, 0.997): 6 O at 1.89–2.05 Å
   O (0.000, 0.500, 0.510): 2 Ni at 1.89 Å, 2 Eu at 2.43 Å, 2 Sr at 2.62 Å
   O (0.500, 0.500, 0.661): 1 Ni at 1.96 Å, 1 Sr at 2.38 Å, 4 Eu at 2.68 Å
   O (0.000, 0.000, 0.827): 1 Ni at 2.05 Å, 1 Eu at 2.28 Å, 4 Sr at 2.69 Å


Crystal structures of SrNiLaTaO6 (±7 meV/atom)

A) Cm, 124.3 Å³ per formula unit, relative energy 0 meV/atom; a = 29.304 Å, b = 5.572 Å, c = 7.902 Å, β = 105.6 °
   Sr: 12 O at 2.41–3.34 Å
   La: 12 O at 2.28–3.34 Å
   Ta: 6 O at 1.92–2.08 Å
   Ni: 6 O at 2.00–2.11 Å
   O: 0 to 2 Ta at 1.92–2.08 Å, 0 to 2 Ni at 2.00–2.11 Å, 0 to 4 Sr at 2.41–3.34 Å, 0 to 4 La at 2.28–3.34 Å

B) F-43m, 123.6 Å³ per formula unit, relative energy 32 meV/atom; a = 7.907 Å
   Sr: 12 O at 2.80 Å
   La: 12 O at 2.80 Å
   Ta: 6 O at 1.95 Å
   Ni: 6 O at 2.00 Å
   O: 1 Ta at 1.95 Å, 1 Ni at 2.00 Å, 2 La at 2.80 Å, 2 Sr at 2.80 Å